Relaxed crystal structures (computed, from a machine-learned potential, ±0.7 kcal/mol per atom)

### BaSr3Co2Cu2O12
Space group Cm (No. 8), 80 atoms in the conventional cell
Cell: a = 10.934 Å, b = 10.916 Å, c = 7.690 Å, β = 90.01 °
Ba ×2; neighbours 12 O at 2.70–2.80 Å
Ba ×2; neighbours 12 O at 2.70–2.80 Å
Sr ×2; neighbours 12 O at 2.65–2.77 Å
Sr ×4; neighbours 12 O at 2.61–2.80 Å
Sr ×4; neighbours 12 O at 2.67–2.82 Å
Sr ×2; neighbours 12 O at 2.65–2.85 Å
Co ×4; neighbours 6 O at 1.82–2.14 Å
Co ×2; neighbours 6 O at 1.81–2.05 Å
Co ×2; neighbours 6 O at 1.78–2.05 Å
Cu ×2; neighbours 6 O at 1.93–1.95 Å
Cu ×4; neighbours 6 O at 1.91–2.02 Å
Cu ×2; neighbours 6 O at 1.90–2.01 Å
O ×4; neighbours 2 Cu at 1.91–1.95 Å, 3 Sr at 2.61–2.67 Å, 1 Ba at 2.75 Å
O ×4; neighbours 1 Co at 1.88 Å, 1 Cu at 1.99 Å, 3 Sr at 2.67–2.80 Å, 1 Ba at 2.80 Å
O ×4; neighbours 1 Co at 1.89 Å, 1 Cu at 1.99 Å, 3 Sr at 2.65–2.76 Å, 1 Ba at 2.80 Å
O ×4; neighbours 2 Co at 1.82–1.99 Å, 3 Sr at 2.76–2.82 Å, 1 Ba at 2.78 Å
O ×4; neighbours 2 Cu at 1.91–1.95 Å, 3 Sr at 2.62–2.69 Å, 1 Ba at 2.76 Å
O ×4; neighbours 1 Co at 1.86 Å, 1 Cu at 2.02 Å, 3 Sr at 2.66–2.77 Å, 1 Ba at 2.80 Å
O ×4; neighbours 1 Co at 1.86 Å, 1 Cu at 2.01 Å, 3 Sr at 2.68–2.77 Å, 1 Ba at 2.75 Å
O ×4; neighbours 2 Co at 1.79–2.14 Å, 3 Sr at 2.74–2.83 Å, 1 Ba at 2.79 Å
O ×2; neighbours 2 Cu at 1.90–1.93 Å, 4 Sr at 2.66–2.68 Å
O ×4; neighbours 1 Co at 1.83 Å, 1 Cu at 2.00 Å, 4 Sr at 2.68–2.80 Å
O ×2; neighbours 2 Cu at 1.92–1.94 Å, 2 Sr at 2.67 Å, 2 Ba at 2.70 Å
O ×4; neighbours 1 Co at 1.86 Å, 1 Cu at 2.01 Å, 2 Sr at 2.70–2.77 Å, 2 Ba at 2.72–2.74 Å
O ×2; neighbours 2 Co at 1.78–2.05 Å, 4 Sr at 2.77–2.85 Å
O ×2; neighbours 2 Co at 1.81–2.05 Å, 2 Ba at 2.75–2.79 Å, 2 Sr at 2.79 Å
Volume 229.4 Å³ per formula unit, formation energy -773 kcal/mol

---

### Ba2Sr6Co5Cu3O20
Space group P1 (No. 1), 144 atoms in the conventional cell
Cell: a = 10.831 Å, b = 10.852 Å, c = 17.715 Å, α = 107.31 °, β = 107.49 °, γ = 90.62 °
Ba: neighbours 10 to 11 O at 2.62–3.45 Å
Sr: neighbours 9 to 11 O at 2.43–3.37 Å
Co: neighbours 4 to 6 O at 1.74–2.40 Å
Cu: neighbours 4 to 5 O at 1.82–2.43 Å
O: neighbours 0 to 2 Co at 1.74–2.40 Å, 0 to 4 Sr at 2.43–3.37 Å, 0 to 4 Ba at 2.62–3.45 Å, 0 to 2 Cu at 1.82–2.43 Å
Volume 471.1 Å³ per formula unit, formation energy -1625 kcal/mol